## Crystal structures (computed, from a machine-learned potential, ±3 kJ/mol per atom)

### Hg3F
Space group P1 (No. 1), 4 atoms in the conventional cell
Cell: a = 3.905 Å, b = 4.507 Å, c = 5.334 Å, α = 111.65 °, β = 107.68 °, γ = 97.85 °
Hg ×1 at 0.8713 0.3240 0.4170
Hg ×1 at 0.4509 0.9087 0.5834
Hg ×1 at 0.3091 0.4370 0.0017
F ×1 at 0.8687 0.8303 0.9979
Volume 79.8 Å³ per formula unit, formation energy -203 kJ/mol

### HgF2
Space group Fm-3m (No. 225), 12 atoms in the conventional cell
Cell: a = 5.485 Å
Hg ×4 at 0.0000 0.5000 0.0000
F ×8 at 0.2500 0.7500 0.7500
Volume 41.3 Å³ per formula unit, formation energy -446 kJ/mol
Same arrangement of atoms: UO2, Cu2S, CrO2, PaO2

### K2HgInF6
Space group Fm-3m (No. 225), 40 atoms in the conventional cell
Cell: a = 9.006 Å
K ×8 at 0.7500 0.2500 0.7500
In ×4 at 0.0000 0.5000 0.5000
Hg ×4 at 0.5000 0.0000 0.0000
F ×24 at 0.5000 0.5000 0.2290
Volume 182.6 Å³ per formula unit, formation energy -2306 kJ/mol
Same arrangement of atoms: K2ErAuCl6, Pb2FeWO6, Pb2YNbO6, Ba2PrTiO6